Relaxed crystal structures (calculated, ±5 kJ/mol per atom)

### Os4HC13O15
Space group C2/c (No. 15), 264 atoms in the conventional cell
Cell: a = 30.964 Å, b = 9.225 Å, c = 14.910 Å, β = 102.46 °
H ×8 at 0.1187 0.2986 0.9939; neighbours 2 Os at 1.78 Å
Os ×8 at 0.0773 0.3069 0.0604; neighbours 1 H at 1.79 Å, 3 C at 1.92–1.94 Å, 1 O at 2.01 Å
Os ×8 at 0.1725 0.2577 0.0602; neighbours 1 H at 1.78 Å, 3 C at 1.88–1.93 Å, 1 Os at 2.84 Å
Os ×8 at 0.1428 0.2983 0.2259; neighbours 4 C at 1.92–1.96 Å, 1 Os at 2.84 Å
Os ×8 at 0.1397 0.0158 0.1369; neighbours 3 C at 1.89–1.94 Å, 1 O at 1.97 Å
C ×8 at 0.0384 0.2905 0.9400; neighbours 1 O at 1.14 Å, 1 Os at 1.94 Å
C ×8 at 0.0777 0.5139 0.0509; neighbours 1 O at 1.14 Å, 1 Os at 1.92 Å
C ×8 at 0.0283 0.3168 0.1206; neighbours 1 O at 1.14 Å, 1 Os at 1.92 Å
C ×8 at 0.1744 0.1434 0.9563; neighbours 1 O at 1.15 Å, 1 Os at 1.88 Å
C ×8 at 0.1893 0.4363 0.0100; neighbours 1 O at 1.14 Å, 1 Os at 1.93 Å
C ×8 at 0.2320 0.2083 0.1179; neighbours 1 O at 1.14 Å, 1 Os at 1.91 Å
C ×8 at 0.1670 0.4736 0.1812; neighbours 1 O at 1.15 Å, 1 Os at 1.96 Å
C ×8 at 0.1966 0.2501 0.3157; neighbours 1 O at 1.14 Å, 1 Os at 1.95 Å
C ×8 at 0.1149 0.4234 0.2996; neighbours 1 O at 1.14 Å, 1 Os at 1.92 Å
C ×8 at 0.1978 0.9694 0.2069; neighbours 1 O at 1.14 Å, 1 Os at 1.92 Å
C ×8 at 0.1140 0.8649 0.1997; neighbours 1 O at 1.14 Å, 1 Os at 1.94 Å
C ×8 at 0.1455 0.8845 0.0426; neighbours 1 O at 1.14 Å, 1 Os at 1.89 Å
C ×8 at 0.1059 0.1486 0.2655; neighbours 1 O at 1.15 Å, 1 Os at 1.96 Å
O ×8 at 0.0148 0.2876 0.8699; neighbours 1 C at 1.14 Å
O ×8 at 0.0773 0.6375 0.0436; neighbours 1 C at 1.14 Å
O ×8 at 0.4983 0.8259 0.1532; neighbours 1 C at 1.14 Å
O ×8 at 0.1760 0.0729 0.8937; neighbours 1 C at 1.15 Å
O ×8 at 0.2008 0.5381 0.9782; neighbours 1 C at 1.14 Å
O ×8 at 0.2678 0.1773 0.1494; neighbours 1 C at 1.14 Å
O ×8 at 0.1770 0.5910 0.1693; neighbours 1 C at 1.15 Å
O ×8 at 0.2280 0.2217 0.3679; neighbours 1 C at 1.14 Å
O ×8 at 0.0982 0.4947 0.3448; neighbours 1 C at 1.14 Å
O ×8 at 0.2326 0.9454 0.2486; neighbours 1 C at 1.14 Å
O ×8 at 0.1007 0.7728 0.2372; neighbours 1 C at 1.14 Å
O ×8 at 0.1492 0.8053 0.9857; neighbours 1 C at 1.14 Å
O ×8 at 0.0816 0.0879 0.3004; neighbours 1 C at 1.15 Å
O ×8 at 0.0819 0.0894 0.0697; neighbours 2 Os at 1.97–2.01 Å
O ×8 at 0.0066 0.9703 0.9696; neighbours 1 O at 1.20 Å
Volume 519.8 Å³ per formula unit, formation energy -2021 kJ/mol

### Os3H4C10O9
Space group P-1 (No. 2), 104 atoms in the conventional cell
Cell: a = 9.284 Å, b = 11.438 Å, c = 15.590 Å, α = 111.45 °, β = 90.13 °, γ = 96.92 °
H ×2 at 0.8985 0.6459 0.8238; neighbours 2 Os at 1.81 Å
H ×2 at 0.0860 0.6410 0.9320; neighbours 2 Os at 1.81–1.82 Å
H ×2 at 0.1559 0.6701 0.7886; neighbours 2 Os at 1.81 Å
H ×2 at 0.0676 0.9633 0.9533; neighbours 1 C at 1.08 Å
H ×2 at 0.5194 0.6558 0.3057; neighbours 2 Os at 1.80 Å
H ×2 at 0.3301 0.7595 0.2612; neighbours 2 Os at 1.81–1.82 Å
H ×2 at 0.2649 0.6116 0.3385; neighbours 2 Os at 1.81 Å
H ×2 at 0.4244 0.9122 0.5038; neighbours 1 C at 1.08 Å
Os ×2 at 0.9242 0.7213 0.9483; neighbours 2 H at 1.81 Å, 4 C at 1.91–2.10 Å, 2 Os at 2.87 Å
Os ×2 at 0.0060 0.7534 0.7799; neighbours 2 H at 1.81 Å, 4 C at 1.90–2.09 Å, 2 Os at 2.87 Å
Os ×2 at 0.2252 0.7479 0.9078; neighbours 2 H at 1.81 Å, 4 C at 1.91–2.09 Å, 2 Os at 2.87 Å
Os ×2 at 0.5119 0.8173 0.3160; neighbours 2 H at 1.80–1.82 Å, 4 C at 1.90–2.09 Å, 2 Os at 2.87 Å
Os ×2 at 0.4331 0.6437 0.4071; neighbours 2 H at 1.81 Å, 4 C at 1.91–2.10 Å, 2 Os at 2.87 Å
Os ×2 at 0.2138 0.7658 0.3554; neighbours 2 H at 1.81 Å, 4 C at 1.91–2.10 Å, 2 Os at 2.87 Å
C ×2 at 0.0599 0.8614 0.9194; neighbours 1 H at 1.08 Å, 3 Os at 2.09 Å
C ×2 at 0.9574 0.7989 0.0790; neighbours 1 O at 1.14 Å, 1 Os at 1.91 Å
C ×2 at 0.8272 0.5572 0.9449; neighbours 1 O at 1.14 Å, 1 Os at 1.96 Å
C ×2 at 0.7492 0.7958 0.9573; neighbours 1 O at 1.14 Å, 1 Os at 1.91 Å
C ×2 at 0.9663 0.6132 0.6608; neighbours 1 O at 1.14 Å, 1 Os at 1.96 Å
C ×2 at 0.1239 0.8612 0.7321; neighbours 1 O at 1.14 Å, 1 Os at 1.90 Å
C ×2 at 0.8427 0.8388 0.7757; neighbours 1 O at 1.14 Å, 1 Os at 1.91 Å
C ×2 at 0.2905 0.8149 0.0346; neighbours 1 O at 1.14 Å, 1 Os at 1.91 Å
C ×2 at 0.3636 0.8638 0.8783; neighbours 1 O at 1.14 Å, 1 Os at 1.91 Å
C ×2 at 0.3422 0.6080 0.8760; neighbours 1 O at 1.14 Å, 1 Os at 1.96 Å
C ×2 at 0.4071 0.8343 0.4379; neighbours 1 H at 1.08 Å, 3 Os at 2.09 Å
C ×2 at 0.5709 0.7569 0.1880; neighbours 1 O at 1.14 Å, 1 Os at 1.96 Å
C ×2 at 0.4965 0.9869 0.3248; neighbours 1 O at 1.14 Å, 1 Os at 1.92 Å
C ×2 at 0.7042 0.8660 0.3704; neighbours 1 O at 1.14 Å, 1 Os at 1.90 Å
C ×2 at 0.3350 0.6272 0.5105; neighbours 1 O at 1.14 Å, 1 Os at 1.91 Å
C ×2 at 0.4400 0.4633 0.3373; neighbours 1 O at 1.14 Å, 1 Os at 1.96 Å
C ×2 at 0.6137 0.6749 0.4760; neighbours 1 O at 1.14 Å, 1 Os at 1.91 Å
C ×2 at 0.0976 0.7656 0.4565; neighbours 1 O at 1.14 Å, 1 Os at 1.91 Å
C ×2 at 0.0629 0.6689 0.2597; neighbours 1 O at 1.14 Å, 1 Os at 1.95 Å
C ×2 at 0.1618 0.9268 0.3648; neighbours 1 O at 1.14 Å, 1 Os at 1.91 Å
O ×2 at 0.9776 0.8496 0.1571; neighbours 1 C at 1.14 Å
O ×2 at 0.7693 0.4619 0.9421; neighbours 1 C at 1.14 Å
O ×2 at 0.6454 0.8420 0.9628; neighbours 1 C at 1.14 Å
O ×2 at 0.9452 0.5310 0.5914; neighbours 1 C at 1.14 Å
O ×2 at 0.1947 0.9282 0.7053; neighbours 1 C at 1.14 Å
O ×2 at 0.7470 0.8935 0.7783; neighbours 1 C at 1.14 Å
O ×2 at 0.3244 0.8528 0.1113; neighbours 1 C at 1.14 Å
O ×2 at 0.4398 0.9369 0.8607; neighbours 1 C at 1.14 Å
O ×2 at 0.4143 0.5290 0.8583; neighbours 1 C at 1.14 Å
O ×2 at 0.6062 0.7229 0.1137; neighbours 1 C at 1.14 Å
O ×2 at 0.4864 0.0892 0.3340; neighbours 1 C at 1.14 Å
O ×2 at 0.8187 0.8933 0.4049; neighbours 1 C at 1.14 Å
O ×2 at 0.2785 0.6201 0.5738; neighbours 1 C at 1.14 Å
O ×2 at 0.4445 0.3587 0.2946; neighbours 1 C at 1.14 Å
O ×2 at 0.7195 0.6938 0.5192; neighbours 1 C at 1.14 Å
O ×2 at 0.0330 0.7655 0.5186; neighbours 1 C at 1.14 Å
O ×2 at 0.9712 0.6132 0.2060; neighbours 1 C at 1.14 Å
O ×2 at 0.1317 0.0232 0.3708; neighbours 1 C at 1.14 Å
Volume 381.9 Å³ per formula unit, formation energy -1384 kJ/mol

### OsH18C6P3S6O6
Space group Cc (No. 9), 160 atoms in the conventional cell
Cell: a = 13.845 Å, b = 10.989 Å, c = 12.661 Å, β = 96.67 °
P ×4 at 0.1828 0.4737 0.3535; neighbours 2 O at 1.57 Å, 2 S at 2.00–2.01 Å
P ×4 at 0.8173 0.4714 0.1465; neighbours 2 O at 1.58 Å, 2 S at 2.00 Å
P ×4 at 0.9996 0.0625 0.2498; neighbours 2 O at 1.57 Å, 2 S at 2.00–2.02 Å
H ×4 at 0.8908 0.7994 0.3350; neighbours 1 C at 1.09 Å
H ×4 at 0.1076 0.8006 0.1657; neighbours 1 C at 1.09 Å
H ×4 at 0.2881 0.3067 0.2357; neighbours 1 C at 1.09 Å
H ×4 at 0.7109 0.3048 0.2643; neighbours 1 C at 1.09 Å
H ×4 at 0.7767 0.7379 0.3615; neighbours 1 C at 1.09 Å
H ×4 at 0.2210 0.7380 0.1375; neighbours 1 C at 1.09 Å
H ×4 at 0.1579 0.7499 0.4824; neighbours 1 C at 1.09 Å
H ×4 at 0.8439 0.7462 0.0160; neighbours 1 C at 1.09 Å
H ×4 at 0.0761 0.6247 0.4835; neighbours 1 C at 1.09 Å
H ×4 at 0.9255 0.6205 0.0189; neighbours 1 C at 1.09 Å
H ×4 at 0.0860 0.7046 0.3623; neighbours 1 C at 1.09 Å
H ×4 at 0.9140 0.7037 0.1381; neighbours 1 C at 1.09 Å
H ×4 at 0.6081 0.4444 0.4866; neighbours 1 C at 1.08 Å
H ×4 at 0.3942 0.4412 0.0131; neighbours 1 C at 1.08 Å
H ×4 at 0.0790 0.0981 0.4526; neighbours 1 C at 1.09 Å
H ×4 at 0.9187 0.0959 0.0475; neighbours 1 C at 1.09 Å
H ×4 at 0.6823 0.5277 0.4056; neighbours 1 C at 1.09 Å
H ×4 at 0.3179 0.5202 0.0948; neighbours 1 C at 1.09 Å
Os ×4 at 0.0016 0.3416 0.2507; neighbours 6 S at 2.37–2.47 Å
C ×4 at 0.8123 0.8092 0.3207; neighbours 3 H at 1.09 Å, 1 O at 1.44 Å
C ×4 at 0.1862 0.8090 0.1795; neighbours 3 H at 1.09 Å, 1 O at 1.44 Å
C ×4 at 0.1250 0.6736 0.4371; neighbours 3 H at 1.09 Å, 1 O at 1.44 Å
C ×4 at 0.8759 0.6709 0.0633; neighbours 3 H at 1.09 Å, 1 O at 1.44 Å
C ×4 at 0.6087 0.5134 0.4255; neighbours 3 H at 1.08 Å, 1 O at 1.45 Å
C ×4 at 0.3917 0.5095 0.0745; neighbours 3 H at 1.08 Å, 1 O at 1.45 Å
S ×4 at 0.1189 0.4938 0.2048; neighbours 1 P at 2.00 Å, 1 Os at 2.45 Å
S ×4 at 0.8810 0.4929 0.2950; neighbours 1 P at 2.00 Å, 1 Os at 2.47 Å
S ×4 at 0.0923 0.3626 0.4214; neighbours 1 P at 2.01 Å, 1 Os at 2.38 Å
S ×4 at 0.9051 0.3599 0.0774; neighbours 1 P at 2.00 Å, 1 Os at 2.44 Å
S ×4 at 0.0923 0.1784 0.1900; neighbours 1 P at 2.02 Å, 1 Os at 2.37 Å
S ×4 at 0.9059 0.1764 0.3076; neighbours 1 P at 2.00 Å, 1 Os at 2.41 Å
O ×4 at 0.2908 0.4266 0.3633; neighbours 1 C at 1.44 Å, 1 P at 1.57 Å
O ×4 at 0.7085 0.4269 0.1383; neighbours 1 C at 1.44 Å, 1 P at 1.58 Å
O ×4 at 0.2048 0.5958 0.4169; neighbours 1 C at 1.44 Å, 1 P at 1.57 Å
O ×4 at 0.7956 0.5941 0.0837; neighbours 1 C at 1.44 Å, 1 P at 1.58 Å
O ×4 at 0.5488 0.4678 0.3326; neighbours 1 C at 1.45 Å, 1 P at 1.57 Å
O ×4 at 0.4533 0.4660 0.1670; neighbours 1 C at 1.45 Å, 1 P at 1.57 Å
Volume 478.3 Å³ per formula unit, formation energy -2034 kJ/mol

### Os5PtH6C16O16
Space group P2_1/c (No. 14), 176 atoms in the conventional cell
Cell: a = 11.895 Å, b = 15.287 Å, c = 16.399 Å, β = 114.34 °
H ×4 at 0.4226 0.2893 0.7503; neighbours 2 Os at 1.79 Å
H ×4 at 0.3869 0.4380 0.6730; neighbours 2 Os at 1.79 Å
H ×4 at 0.4771 0.4267 0.8410; neighbours 2 Os at 1.80 Å
H ×4 at 0.0691 0.2916 0.7231; neighbours 1 Os at 1.78 Å, 1 Pt at 1.85 Å
H ×4 at 0.0318 0.4232 0.6413; neighbours 1 Os at 1.78 Å, 1 Pt at 1.85 Å
H ×4 at 0.1602 0.4437 0.8302; neighbours 1 Pt at 1.77 Å, 1 Os at 1.77 Å
Os ×4 at 0.3971 0.3279 0.8452; neighbours 2 H at 1.80 Å, 3 C at 1.91 Å, 1 Pt at 2.69 Å, 2 Os at 2.84–2.90 Å
Os ×4 at 0.3054 0.3361 0.6520; neighbours 2 H at 1.79 Å, 3 C at 1.92 Å, 1 Pt at 2.67 Å, 2 Os at 2.90 Å
Os ×4 at 0.3605 0.4938 0.7598; neighbours 2 H at 1.79 Å, 3 C at 1.91 Å, 1 Pt at 2.69 Å, 2 Os at 2.84–2.90 Å
Os ×4 at 0.9293 0.3485 0.6595; neighbours 2 H at 1.78 Å, 3 C at 1.91 Å, 1 Pt at 2.69 Å, 1 Os at 2.88 Å
Os ×4 at 0.0080 0.4455 0.8243; neighbours 1 H at 1.77 Å, 4 C at 1.93–1.96 Å, 1 Os at 2.88 Å, 1 Pt at 2.95 Å
Pt ×4 at 0.1710 0.3871 0.7394; neighbours 3 H at 1.77–1.85 Å, 5 Os at 2.67–2.95 Å
C ×4 at 0.3795 0.3694 0.9490; neighbours 1 O at 1.14 Å, 1 Os at 1.91 Å
C ×4 at 0.5598 0.2812 0.9105; neighbours 1 O at 1.14 Å, 1 Os at 1.92 Å
C ×4 at 0.3224 0.2178 0.8495; neighbours 1 O at 1.14 Å, 1 Os at 1.92 Å
C ×4 at 0.4194 0.3090 0.6001; neighbours 1 O at 1.15 Å, 1 Os at 1.92 Å
C ×4 at 0.2232 0.2251 0.6272; neighbours 1 O at 1.14 Å, 1 Os at 1.92 Å
C ×4 at 0.1821 0.3888 0.5467; neighbours 1 O at 1.14 Å, 1 Os at 1.92 Å
C ×4 at 0.3454 0.5549 0.8566; neighbours 1 O at 1.14 Å, 1 Os at 1.91 Å
C ×4 at 0.2404 0.5650 0.6689; neighbours 1 O at 1.14 Å, 1 Os at 1.92 Å
C ×4 at 0.4968 0.5621 0.7623; neighbours 1 O at 1.14 Å, 1 Os at 1.91 Å
C ×4 at 0.7887 0.4191 0.5902; neighbours 1 O at 1.15 Å, 1 Os at 1.92 Å
C ×4 at 0.9220 0.2796 0.5606; neighbours 1 O at 1.14 Å, 1 Os at 1.91 Å
C ×4 at 0.8316 0.2729 0.6970; neighbours 1 O at 1.15 Å, 1 Os at 1.91 Å
C ×4 at 0.0840 0.5086 0.9355; neighbours 1 O at 1.14 Å, 1 Os at 1.93 Å
C ×4 at 0.9861 0.5495 0.7497; neighbours 1 O at 1.14 Å, 1 Os at 1.96 Å
C ×4 at 0.8374 0.4417 0.8086; neighbours 1 O at 1.14 Å, 1 Os at 1.94 Å
C ×4 at 0.0513 0.3305 0.8808; neighbours 1 O at 1.14 Å, 1 Os at 1.95 Å
O ×4 at 0.3671 0.3943 0.0105; neighbours 1 C at 1.14 Å
O ×4 at 0.6546 0.2508 0.9492; neighbours 1 C at 1.14 Å
O ×4 at 0.2787 0.1524 0.8528; neighbours 1 C at 1.14 Å
O ×4 at 0.4879 0.2938 0.5694; neighbours 1 C at 1.15 Å
O ×4 at 0.1735 0.1593 0.6130; neighbours 1 C at 1.14 Å
O ×4 at 0.1084 0.4221 0.4862; neighbours 1 C at 1.14 Å
O ×4 at 0.3381 0.5890 0.9162; neighbours 1 C at 1.14 Å
O ×4 at 0.1684 0.6052 0.6134; neighbours 1 C at 1.14 Å
O ×4 at 0.5760 0.6037 0.7612; neighbours 1 C at 1.14 Å
O ×4 at 0.7046 0.4602 0.5470; neighbours 1 C at 1.15 Å
O ×4 at 0.9202 0.2365 0.5030; neighbours 1 C at 1.14 Å
O ×4 at 0.7733 0.2294 0.7217; neighbours 1 C at 1.15 Å
O ×4 at 0.1301 0.5457 0.0015; neighbours 1 C at 1.14 Å
O ×4 at 0.9807 0.6102 0.7081; neighbours 1 C at 1.14 Å
O ×4 at 0.7362 0.4381 0.7976; neighbours 1 C at 1.14 Å
O ×4 at 0.0853 0.2644 0.9138; neighbours 1 C at 1.14 Å
Volume 679.2 Å³ per formula unit, formation energy -2509 kJ/mol

### Os3H2C8S2O8
Space group C2/c (No. 15), 92 atoms in the conventional cell
Cell: a = 11.851 Å, b = 12.116 Å, c = 11.074 Å, β = 115.88 °
H ×8 at 0.1180 0.1731 0.1953; neighbours 2 Os at 1.75–1.96 Å
Os ×4 at 0.0000 0.1631 0.2500; neighbours 2 H at 1.75 Å, 2 C at 1.89 Å, 2 S at 2.43 Å
Os ×8 at 0.1260 0.3346 0.1937; neighbours 3 C at 1.89–1.93 Å, 1 H at 1.96 Å, 2 S at 2.42 Å
C ×8 at 0.5912 0.5554 0.3793; neighbours 1 O at 1.15 Å, 1 Os at 1.89 Å
C ×8 at 0.3065 0.3286 0.2871; neighbours 1 O at 1.14 Å, 1 Os at 1.93 Å
C ×8 at 0.1317 0.4904 0.1895; neighbours 1 O at 1.14 Å, 1 Os at 1.89 Å
C ×8 at 0.1287 0.3199 0.0219; neighbours 1 O at 1.14 Å, 1 Os at 1.93 Å
S ×8 at 0.0998 0.3177 0.3974; neighbours 3 Os at 2.42 Å
O ×8 at 0.6485 0.4899 0.4574; neighbours 1 C at 1.15 Å
O ×8 at 0.9131 0.8321 0.3421; neighbours 1 C at 1.14 Å
O ×8 at 0.1327 0.5845 0.1880; neighbours 1 C at 1.14 Å
O ×8 at 0.1306 0.3124 0.9202; neighbours 1 C at 1.14 Å
Volume 357.7 Å³ per formula unit, formation energy -1452 kJ/mol

### Os6HC18S2O19
Space group P-1 (No. 2), 92 atoms in the conventional cell
Cell: a = 9.635 Å, b = 12.106 Å, c = 13.758 Å, α = 90.17 °, β = 95.11 °, γ = 101.36 °
H ×2 at 0.4370 0.4885 0.9289; neighbours 1 O at 0.97 Å
Os ×2 at 0.5923 0.2342 0.7569; neighbours 3 C at 1.89–1.93 Å, 1 S at 2.42 Å
Os ×2 at 0.1082 0.9879 0.7844; neighbours 3 C at 1.90–1.92 Å, 1 S at 2.40 Å
Os ×2 at 0.2642 0.9862 0.6215; neighbours 3 C at 1.92 Å, 2 S at 2.40–2.47 Å
Os ×2 at 0.6715 0.4733 0.6945; neighbours 4 C at 1.92–1.98 Å, 1 Os at 2.68 Å
Os ×2 at 0.4112 0.4138 0.7560; neighbours 2 C at 1.87–1.89 Å, 1 O at 1.98 Å, 1 Os at 2.68 Å
Os ×2 at 0.2904 0.1825 0.7491; neighbours 2 C at 1.89 Å, 2 S at 2.35–2.41 Å
C ×2 at 0.6843 0.2942 0.8813; neighbours 1 O at 1.14 Å, 1 Os at 1.93 Å
C ×2 at 0.7625 0.2484 0.6953; neighbours 1 O at 1.15 Å, 1 Os at 1.89 Å
C ×2 at 0.6061 0.0858 0.8032; neighbours 1 O at 1.14 Å, 1 Os at 1.93 Å
C ×2 at 0.2254 0.9225 0.8783; neighbours 1 O at 1.14 Å, 1 Os at 1.92 Å
C ×2 at 0.9759 0.8490 0.7742; neighbours 1 O at 1.15 Å, 1 Os at 1.90 Å
C ×2 at 0.0000 0.0449 0.8743; neighbours 1 O at 1.15 Å, 1 Os at 1.90 Å
C ×2 at 0.2790 0.9917 0.4825; neighbours 1 O at 1.14 Å, 1 Os at 1.93 Å
C ×2 at 0.1319 0.8450 0.6050; neighbours 1 O at 1.14 Å, 1 Os at 1.92 Å
C ×2 at 0.4074 0.9012 0.6622; neighbours 1 O at 1.14 Å, 1 Os at 1.92 Å
C ×2 at 0.8696 0.4897 0.6723; neighbours 1 O at 1.14 Å, 1 Os at 1.93 Å
C ×2 at 0.6196 0.4058 0.5634; neighbours 1 O at 1.14 Å, 1 Os at 1.96 Å
C ×2 at 0.6667 0.6241 0.6533; neighbours 1 O at 1.14 Å, 1 Os at 1.92 Å
C ×2 at 0.7270 0.5263 0.8310; neighbours 1 O at 1.13 Å, 1 Os at 1.98 Å
C ×2 at 0.5284 0.7038 0.8882; neighbours 1 O at 1.13 Å
C ×2 at 0.3344 0.3947 0.6245; neighbours 1 O at 1.16 Å, 1 Os at 1.89 Å
C ×2 at 0.3755 0.1601 0.8747; neighbours 1 O at 1.15 Å, 1 Os at 1.89 Å
C ×2 at 0.1721 0.2662 0.8087; neighbours 1 O at 1.15 Å, 1 Os at 1.90 Å
C ×2 at 0.3289 0.5409 0.7462; neighbours 1 O at 1.15 Å, 1 Os at 1.87 Å
S ×2 at 0.4252 0.1717 0.6167; neighbours 3 Os at 2.35–2.47 Å
S ×2 at 0.0873 0.0968 0.6405; neighbours 3 Os at 2.40 Å
O ×2 at 0.7409 0.3239 0.9558; neighbours 1 C at 1.14 Å
O ×2 at 0.8620 0.2481 0.6553; neighbours 1 C at 1.15 Å
O ×2 at 0.6297 0.0047 0.8367; neighbours 1 C at 1.14 Å
O ×2 at 0.2989 0.8840 0.9320; neighbours 1 C at 1.14 Å
O ×2 at 0.9013 0.7625 0.7726; neighbours 1 C at 1.15 Å
O ×2 at 0.9380 0.0825 0.9289; neighbours 1 C at 1.15 Å
O ×2 at 0.2845 0.9951 0.4001; neighbours 1 C at 1.14 Å
O ×2 at 0.0577 0.7598 0.5890; neighbours 1 C at 1.14 Å
O ×2 at 0.4854 0.8453 0.6875; neighbours 1 C at 1.14 Å
O ×2 at 0.9866 0.5012 0.6588; neighbours 1 C at 1.14 Å
O ×2 at 0.5997 0.3669 0.4868; neighbours 1 C at 1.14 Å
O ×2 at 0.6643 0.7132 0.6286; neighbours 1 C at 1.14 Å
O ×2 at 0.7692 0.5607 0.9070; neighbours 1 C at 1.13 Å
O ×2 at 0.6280 0.7582 0.8641; neighbours 1 C at 1.13 Å
O ×2 at 0.2764 0.3910 0.5470; neighbours 1 C at 1.16 Å
O ×2 at 0.4093 0.1382 0.9536; neighbours 1 C at 1.15 Å
O ×2 at 0.0910 0.3105 0.8410; neighbours 1 C at 1.15 Å
O ×2 at 0.2765 0.6182 0.7339; neighbours 1 C at 1.15 Å
O ×2 at 0.4586 0.4221 0.8995; neighbours 1 H at 0.97 Å, 1 Os at 1.98 Å
Volume 783.4 Å³ per formula unit, formation energy -2829 kJ/mol